## Lowest-energy products of mixtures of solids, 0 K (computed, from a machine-learned potential)

BaTe + CaTe: no products of lower energy found
3 Re2O7 + 14 Dy -> 6 Re + 7 Dy2O3   -95.75 ± 0.8 eV


## Ba–Te compounds (±0.7 kcal/mol per atom of the compound)

compound  Te per Ba  formation energy per Ba (kcal/mol)  formation energy per Te (kcal/mol)
BaTe      1.00       -97                                 -97
BaTe2     2.00       -99                                 -50
BaTe3     3.00       -99                                 -33

BaTe + Te → BaTe2: -2 ± 3 kcal/mol, or -2 per Te
BaTe2 + Te -> BaTe3: 0 ± 4 kcal/mol, or 0 per Te


## Solid-state reactions, energies at 0 K

BaTe + ZnO → BaO + ZnTe   88 ± 12 kJ/mol
3 CaSe + Ga2S3 → 3 CaS + Ga2Se3   -26 ± 30 kJ/mol


## Crystal structures (±3 kJ/mol per atom)

BaV2TeO8
Space group P2_1/c (No. 14), 48 atoms in the conventional cell
Cell: a = 9.546 Å, b = 5.642 Å, c = 14.215 Å, β = 112.23 °
Ba ×4 at 0.7509 0.3164 0.8439
V ×4 at 0.4914 0.8464 0.9096
V ×4 at 0.9853 0.1584 0.1352
Te ×4 at 0.2134 0.1787 0.4105
O ×4 at 0.3453 0.1140 0.5455
O ×4 at 0.3619 0.6434 0.8526
O ×4 at 0.0979 0.9108 0.4406
O ×4 at 0.4915 0.9959 0.1828
O ×4 at 0.9304 0.8827 0.0622
O ×4 at 0.0655 0.8662 0.7663
O ×4 at 0.1707 0.1796 0.1769
O ×4 at 0.3668 0.4660 0.4564
Volume 177.2 Å³ per formula unit, formation energy -2712 kJ/mol

Li3NiCPO7
Space group P2_1/c (No. 14), 52 atoms in the conventional cell
Cell: a = 9.335 Å, b = 6.392 Å, c = 9.273 Å, β = 116.44 °
Li ×4 at 0.3949 0.2262 0.0606
Li ×4 at 0.2056 0.4952 0.2084
Li ×4 at 0.1291 0.7255 0.4257
Ni ×4 at 0.2502 0.9796 0.2689
P ×4 at 0.0958 0.2709 0.4350
C ×4 at 0.4412 0.7221 0.1070
O ×4 at 0.4195 0.7941 0.4608
O ×4 at 0.4152 0.1996 0.2775
O ×4 at 0.3258 0.7610 0.1403
O ×4 at 0.1826 0.0617 0.4451
O ×4 at 0.1985 0.4375 0.4099
O ×4 at 0.0768 0.7589 0.1969
O ×4 at 0.0932 0.1961 0.0991
Volume 123.9 Å³ per formula unit, formation energy -2715 kJ/mol

Ho2CrS4
Space group Pca2_1 (No. 29), 56 atoms in the conventional cell
Cell: a = 12.534 Å, b = 7.475 Å, c = 12.442 Å
Ho ×4 at 0.3654 0.6370 0.9190
Ho ×4 at 0.8641 0.8627 0.9242
Ho ×4 at 0.1281 0.8866 0.7533
Ho ×4 at 0.3908 0.3881 0.6150
Cr ×4 at 0.3907 0.8855 0.6213
Cr ×4 at 0.1254 0.3840 0.7513
S ×4 at 0.2109 0.8856 0.9517
S ×4 at 0.0275 0.8854 0.5597
S ×4 at 0.0513 0.3854 0.5676
S ×4 at 0.4911 0.3839 0.8073
S ×4 at 0.7599 0.8478 0.7075
S ×4 at 0.2760 0.6492 0.7010
S ×4 at 0.4720 0.8860 0.7988
S ×4 at 0.2091 0.3887 0.9273
Volume 145.7 Å³ per formula unit, formation energy -1297 kJ/mol


## Ba3Te polymorphs (±7 meV/atom)

1) Immm, 199.0 Å³ per formula unit, relative energy 0 meV/atom
   Ba: 2 Te at 3.56 Å, 8 Ba at 4.02–4.34 Å
   Ba: 4 Te at 3.56 Å, 6 Ba at 4.02–4.29 Å
   Te: 8 Ba at 3.56 Å

2) P6_3/mmc, 157.6 Å³ per formula unit, relative energy 201 meV/atom
   Ba: 12 Ba at 3.59–5.29 Å, 4 Te at 3.71–3.85 Å
   Te: 12 Ba at 3.71–3.85 Å


## Lowest-energy products of mixtures of solids, 0 K

BaTe + Os: no products of lower energy found

AcN + Eu -> Ac + EuN
Formation energies (kcal/mol): AcN -54; Eu 0; Ac 0; EuN -57.
ΔE = 1×(0) + 1×(-57) − 1×(-54) − 1×(0) = -3 ± 6 kcal/mol

Y2O3 + Tc: no products of lower energy found

7 Tm2Te3 + 14 Lu -> Lu11Te4 + 3 LuTe + 14 TmTe
Formation energies (kcal/mol): Tm2Te3 -187.0; Lu 0.0; Lu11Te4 -261.4; LuTe -61.8; TmTe -73.3.
ΔE = 1×(-261.4) + 3×(-61.8) + 14×(-73.3) − 7×(-187.0) − 14×(0.0) ≈ -164 ± 40 kcal/mol